## Crystal structures (calculated, ±1.2 kcal/mol per atom)

Ho5Ir3
Space group P4/ncc (No. 130), 32 atoms in the conventional cell, origin choice 2
Cell: a = 10.777 Å, c = 6.207 Å
Ho ×16 at 0.8370 0.5407 0.8725
Ho ×4 at 0.7500 0.2500 0.0000
Ir ×8 at 0.9042 0.0958 0.7500
Ir ×4 at 0.7500 0.7500 0.6182
Volume 180.2 Å³ per formula unit, formation energy −145 kcal/mol
Same arrangement of atoms: Tm5Ir3, Tb5Ir3, Dy5Ir3, Y5Ir3

---

Ho3Ir2
Space group I4/mcm (No. 140), 140 atoms in the conventional cell
Cell: a = 11.065 Å, c = 24.792 Å
Ho ×32 at 0.0711 0.2072 0.4273
Ho ×32 at 0.2126 0.0780 0.3052
Ho ×8 at 0.3443 0.8443 0.0000
Ho ×8 at 0.5000 0.0000 0.3870
Ho ×4 at 0.5000 0.0000 0.2500
Ir ×16 at 0.8178 0.3178 0.3935
Ir ×16 at 0.6563 0.1563 0.3128
Ir ×8 at 0.0929 0.5929 0.0000
Ir ×8 at 0.0000 0.0000 0.3662
Ir ×4 at 0.0000 0.0000 0.5000
Ir ×4 at 0.0000 0.0000 0.2500
Volume 108.4 Å³ per formula unit, formation energy −90 kcal/mol
Same arrangement of atoms: Tb3Ir2, Dy3Ir2

---

HoLuIr2
Space group Fm-3m (No. 225), 16 atoms in the conventional cell
Cell: a = 6.701 Å
Ho ×4 at 0.5000 0.0000 0.0000
Lu ×4 at 0.0000 0.0000 0.0000
Ir ×8 at 0.2500 0.7500 0.7500
Volume 75.2 Å³ per formula unit, formation energy −80 kcal/mol
Same arrangement of atoms: YbTaRu2, YHoRh2, SmYIr2, SmDyIr2

---

NaHoIrO4
Space group Amm2 (No. 38), 42 atoms in the conventional cell
Cell: a = 3.205 Å, b = 15.910 Å, c = 9.424 Å
Na ×2 at 0.0000 0.0000 0.9807
Na ×4 at 0.5000 0.8504 0.8495
Ho ×4 at 0.5000 0.1731 0.5117
Ho ×2 at 0.5000 0.0000 0.2979
Ir ×2 at 0.0000 0.0000 0.6672
Ir ×4 at 0.0000 0.1623 0.1655
O ×2 at 0.5000 0.0000 0.5359
O ×4 at 0.5000 0.2284 0.2286
O ×2 at 0.5000 0.0000 0.8003
O ×4 at 0.5000 0.0891 0.1034
O ×4 at 0.0000 0.8757 0.6596
O ×4 at 0.0000 0.7278 0.4858
O ×4 at 0.0000 0.9024 0.3549
Volume 80.1 Å³ per formula unit, formation energy −348 kcal/mol

---

Ho2IrNi
Space group Fm-3m (No. 225), 16 atoms in the conventional cell
Cell: a = 6.720 Å
Ho ×8 at 0.2500 0.7500 0.7500
Ni ×4 at 0.5000 0.5000 0.0000
Ir ×4 at 0.5000 0.0000 0.0000
Volume 75.9 Å³ per formula unit, formation energy −62 kcal/mol

---

Ho2IrPd
Space group Fm-3m (No. 225), 16 atoms in the conventional cell
Cell: a = 6.812 Å
Ho ×8 at 0.2500 0.2500 0.2500
Ir ×4 at 0.5000 0.0000 0.0000
Pd ×4 at 0.0000 0.0000 0.0000
Volume 79.0 Å³ per formula unit, formation energy −86 kcal/mol
Same arrangement of atoms: Lu2RuRh, HfMoTc2, MgAgAu2, MnTc2Sb

---

## Crystal structures (±0.05 eV/atom)

PmHoIr2
Space group Fm-3m (No. 225), 16 atoms in the conventional cell
Cell: a = 6.846 Å
Pm ×4 at 0.0000 0.0000 0.0000; neighbours 8 Ir at 2.96 Å, 6 Ho at 3.42 Å, 12 Pm at 4.84 Å
Ho ×4 at 0.0000 0.0000 0.5000; neighbours 8 Ir at 2.96 Å, 6 Pm at 3.42 Å
Ir ×8 at 0.7500 0.7500 0.2500; neighbours 4 Ho at 2.96 Å, 4 Pm at 2.96 Å, 6 Ir at 3.42 Å
Volume 80.2 Å³ per formula unit, formation energy -0.709 eV/atom

HoIrSb
Space group Pnma (No. 62), 12 atoms in the conventional cell
Cell: a = 7.041 Å, b = 4.480 Å, c = 7.786 Å
Ho ×4 at 0.0098 0.2500 0.8039; neighbours 6 Ir at 2.96–3.41 Å, 6 Sb at 3.11–3.29 Å, 6 Ho at 3.62–4.48 Å
Sb ×4 at 0.1818 0.2500 0.4112; neighbours 4 Ir at 2.63–2.75 Å, 6 Ho at 3.11–3.29 Å
Ir ×4 at 0.2912 0.2500 0.0865; neighbours 4 Sb at 2.63–2.75 Å, 6 Ho at 2.96–3.41 Å
Volume 61.4 Å³ per formula unit, formation energy -1.010 eV/atom

HoIrSi3
Space group I4mm (No. 107), 10 atoms in the conventional cell
Cell: a = 4.140 Å, c = 9.741 Å
Ho ×2 at 0.5000 0.5000 0.4985; neighbours 12 Si at 3.04–3.32 Å, 5 Ir at 3.28–3.38 Å, 4 Ho at 4.14 Å
Si ×2 at 0.0000 0.0000 0.4147; neighbours 1 Ir at 2.31 Å, 4 Si at 2.53 Å, 4 Ho at 3.04 Å
Si ×4 at 0.5000 0.0000 0.2647; neighbours 2 Ir at 2.35 Å, 2 Si at 2.53 Å, 4 Ho at 3.08–3.32 Å
Ir ×2 at 0.5000 0.5000 0.1515; neighbours 5 Si at 2.31–2.35 Å, 5 Ho at 3.28–3.38 Å
Volume 83.5 Å³ per formula unit, formation energy -0.774 eV/atom

Ho5Ir4Si10
Space group P4/mbm (No. 127), 38 atoms in the conventional cell
Cell: a = 12.508 Å, c = 4.221 Å
Ho ×2 at 0.5000 0.5000 0.0000; neighbours 12 Si at 2.87–3.25 Å, 4 Ir at 3.07 Å, 2 Ho at 4.22 Å
Ho ×4 at 0.6747 0.1747 0.5000; neighbours 8 Si at 2.85–3.02 Å, 4 Ir at 3.04 Å, 5 Ho at 3.70–4.22 Å
Ho ×4 at 0.8847 0.3847 0.5000; neighbours 10 Si at 3.16–3.22 Å, 4 Ir at 3.22 Å, 6 Ho at 3.70–4.22 Å
Si ×4 at 0.5662 0.0662 0.0000; neighbours 1 Si at 2.34 Å, 2 Ir at 2.43 Å, 6 Ho at 2.85–3.16 Å
Si ×8 at 0.6643 0.7008 0.0000; neighbours 2 Ir at 2.37–2.48 Å, 1 Si at 2.39 Å, 5 Ho at 2.94–3.25 Å
Si ×8 at 0.6561 0.5027 0.5000; neighbours 2 Ir at 2.39 Å, 4 Ho at 2.87–3.22 Å
Ir ×8 at 0.7450 0.5196 0.0000; neighbours 5 Si at 2.37–2.48 Å, 5 Ho at 3.04–3.22 Å
Volume 330.2 Å³ per formula unit, formation energy -0.916 eV/atom

Ho3Ir4Si13
Space group Cc (No. 9), 80 atoms in the conventional cell
Cell: a = 12.219 Å, b = 12.229 Å, c = 8.687 Å, β = 90.20 °
Ho ×4 at 0.9939 0.9998 0.2526; neighbours 12 Si at 2.89–3.24 Å, 4 Ir at 3.01–3.11 Å, 2 Ho at 4.34 Å
Ho ×4 at 0.8732 0.6273 0.9932; neighbours 12 Si at 2.90–3.39 Å, 4 Ir at 3.03–3.12 Å, 2 Ho at 4.25–4.39 Å
Ho ×4 at 0.6276 0.8736 0.9925; neighbours 12 Si at 2.93–3.35 Å, 4 Ir at 3.03–3.10 Å, 2 Ho at 4.25–4.39 Å
Si ×4 at 0.7521 0.7486 0.5066; neighbours 6 Si at 2.38–2.62 Å
Si ×4 at 0.6567 0.5006 0.4990; neighbours 2 Ir at 2.44 Å, 1 Si at 2.54 Å, 3 Ho at 2.92–3.07 Å
Si ×4 at 0.6789 0.6783 0.1956; neighbours 2 Ir at 2.38 Å, 1 Si at 2.41 Å, 3 Ho at 3.02–3.18 Å
Si ×4 at 0.8741 0.6242 0.3839; neighbours 2 Si at 2.38–2.50 Å, 2 Ir at 2.45 Å, 3 Ho at 3.22–3.39 Å
Si ×4 at 0.8153 0.9396 0.4990; neighbours 2 Ir at 2.43 Å, 2 Si at 2.46–2.54 Å, 3 Ho at 3.15–3.24 Å
Si ×4 at 0.8180 0.8187 0.7731; neighbours 2 Si at 2.35–2.59 Å, 2 Ir at 2.40–2.42 Å, 3 Ho at 3.09 Å
Si ×4 at 0.5723 0.9260 0.6591; neighbours 2 Ir at 2.45 Å, 2 Si at 2.55–2.62 Å, 3 Ho at 2.90–3.04 Å
Si ×4 at 0.5585 0.6832 0.4993; neighbours 2 Ir at 2.43 Å, 2 Si at 2.50–2.54 Å, 3 Ho at 3.20–3.24 Å
Si ×4 at 0.6822 0.6828 0.7669; neighbours 2 Si at 2.35–2.55 Å, 2 Ir at 2.39 Å, 3 Ho at 3.12–3.21 Å
Si ×4 at 0.9986 0.8410 0.4984; neighbours 2 Ir at 2.44 Å, 1 Si at 2.54 Å, 3 Ho at 2.89–3.06 Å
Si ×4 at 0.8187 0.8176 0.2024; neighbours 2 Ir at 2.38 Å, 1 Si at 2.41 Å, 3 Ho at 3.03–3.12 Å
Si ×4 at 0.6136 0.8848 0.3774; neighbours 2 Ir at 2.42 Å, 2 Si at 2.55–2.62 Å, 3 Ho at 3.11–3.35 Å
Si ×4 at 0.9207 0.5774 0.6564; neighbours 2 Ir at 2.45 Å, 2 Si at 2.50–2.62 Å, 3 Ho at 2.93–3.05 Å
Ir ×4 at 0.7482 0.5004 0.2502; neighbours 6 Si at 2.38–2.45 Å, 3 Ho at 3.03–3.12 Å
Ir ×4 at 0.7477 0.0025 0.7469; neighbours 6 Si at 2.40–2.46 Å, 3 Ho at 3.01–3.05 Å
Ir ×4 at 0.4985 0.7509 0.7488; neighbours 6 Si at 2.38–2.46 Å, 3 Ho at 3.03–3.08 Å
Ir ×4 at 0.0012 0.7500 0.7486; neighbours 6 Si at 2.39–2.46 Å, 3 Ho at 3.04–3.10 Å
Volume 324.5 Å³ per formula unit, formation energy -0.640 eV/atom

TbHoIr2
Space group Fm-3m (No. 225), 16 atoms in the conventional cell
Cell: a = 6.786 Å
Tb ×4 at 0.5000 0.0000 0.5000; neighbours 8 Ir at 2.94 Å, 6 Ho at 3.39 Å, 12 Tb at 4.80 Å
Ho ×4 at 0.5000 0.0000 0.0000; neighbours 8 Ir at 2.94 Å, 6 Tb at 3.39 Å, 12 Ho at 4.80 Å
Ir ×8 at 0.7500 0.7500 0.2500; neighbours 4 Ho at 2.94 Å, 4 Tb at 2.94 Å, 6 Ir at 3.39 Å
Volume 78.1 Å³ per formula unit, formation energy -0.779 eV/atom

YHoIr2
Space group Fm-3m (No. 225), 16 atoms in the conventional cell
Cell: a = 6.777 Å
Y ×4 at 0.5000 0.5000 0.5000; neighbours 8 Ir at 2.93 Å, 6 Ho at 3.39 Å
Ho ×4 at 0.0000 0.0000 0.0000; neighbours 8 Ir at 2.93 Å, 6 Y at 3.39 Å, 12 Ho at 4.79 Å
Ir ×8 at 0.7500 0.2500 0.2500; neighbours 4 Ho at 2.93 Å, 4 Y at 2.93 Å, 6 Ir at 3.39 Å
Volume 77.8 Å³ per formula unit, formation energy -0.792 eV/atom

Ho2IrZn
Space group Fm-3m (No. 225), 16 atoms in the conventional cell
Cell: a = 6.869 Å
Ho ×8 at 0.7500 0.7500 0.2500; neighbours 4 Ir at 2.97 Å, 4 Zn at 2.97 Å, 6 Ho at 3.43 Å
Zn ×4 at 0.5000 0.5000 0.0000; neighbours 8 Ho at 2.97 Å
Ir ×4 at 0.0000 0.5000 0.0000; neighbours 8 Ho at 2.97 Å
Volume 81.0 Å³ per formula unit, formation energy -0.638 eV/atom